Crystal structures (calculated, machine-learned potential, ±1.2 kcal/mol per atom)

### Mg14TiBi
Space group Amm2 (No. 38), 32 atoms in the conventional cell
Cell: a = 10.388 Å, b = 6.235 Å, c = 11.060 Å
Mg ×2; neighbours 12 Mg at 3.12–3.18 Å
Mg ×2; neighbours 12 Mg at 3.12–3.19 Å
Mg ×4; neighbours 8 Mg at 3.10–3.21 Å, 2 Bi at 3.16–3.19 Å, 2 Ti at 3.17 Å
Mg ×4; neighbours 12 Mg at 3.10–3.21 Å
Mg ×8; neighbours 10 Mg at 3.04–3.22 Å, 1 Ti at 3.15 Å, 1 Bi at 3.20 Å
Mg ×4; neighbours 11 Mg at 3.12–3.22 Å, 1 Ti at 3.13 Å
Mg ×4; neighbours 11 Mg at 3.12–3.22 Å, 1 Bi at 3.23 Å
Ti ×2; neighbours 2 Bi at 3.12 Å, 10 Mg at 3.13–3.18 Å
Bi ×2; neighbours 2 Ti at 3.12 Å, 10 Mg at 3.16–3.23 Å
Volume 358.2 Å³ per formula unit, formation energy 6 kcal/mol

### Mg6TiBi
Space group Amm2 (No. 38), 16 atoms in the conventional cell
Cell: a = 5.214 Å, b = 6.111 Å, c = 11.103 Å
Mg ×4; neighbours 8 Mg at 3.02–3.18 Å, 2 Ti at 3.15–3.18 Å, 2 Bi at 3.16 Å
Mg ×4; neighbours 8 Mg at 2.92–3.27 Å, 2 Ti at 3.15 Å, 2 Bi at 3.22 Å
Mg ×2; neighbours 10 Mg at 3.06–3.22 Å, 2 Ti at 3.15 Å
Mg ×2; neighbours 10 Mg at 3.06–3.27 Å, 2 Bi at 3.20 Å
Ti ×2; neighbours 2 Bi at 3.06 Å, 10 Mg at 3.15–3.18 Å
Bi ×2; neighbours 2 Ti at 3.06 Å, 10 Mg at 3.16–3.22 Å
Volume 176.9 Å³ per formula unit, formation energy 6 kcal/mol

### Mg6VBi
Space group Amm2 (No. 38), 16 atoms in the conventional cell
Cell: a = 5.167 Å, b = 6.170 Å, c = 10.998 Å
Mg ×4; neighbours 8 Mg at 3.05–3.16 Å, 2 Bi at 3.14–3.17 Å, 2 V at 3.15 Å
Mg ×4; neighbours 8 Mg at 2.93–3.26 Å, 2 V at 3.11 Å, 2 Bi at 3.20 Å
Mg ×2; neighbours 10 Mg at 3.07–3.23 Å, 2 V at 3.14 Å
Mg ×2; neighbours 10 Mg at 3.04–3.26 Å, 2 Bi at 3.19 Å
V ×2; neighbours 2 Bi at 3.08 Å, 10 Mg at 3.11–3.16 Å
Bi ×2; neighbours 2 V at 3.08 Å, 10 Mg at 3.14–3.20 Å
Volume 175.3 Å³ per formula unit, formation energy 19 kcal/mol

### Mg14VBi
Space group P-6m2 (No. 187), 16 atoms in the conventional cell
Cell: a = 6.346 Å, c = 10.235 Å
Mg ×3; neighbours 10 Mg at 3.07–3.18 Å, 2 V at 3.17 Å
Mg ×3; neighbours 10 Mg at 3.14–3.23 Å, 2 Bi at 3.17 Å
Mg ×6; neighbours 1 V at 3.05 Å, 10 Mg at 3.07–3.23 Å, 1 Bi at 3.22 Å
Mg ×2; neighbours 12 Mg at 3.14–3.17 Å
V ×1; neighbours 12 Mg at 3.05–3.17 Å
Bi ×1; neighbours 12 Mg at 3.17–3.22 Å
Volume 356.9 Å³ per formula unit, formation energy 18 kcal/mol
Same arrangement of atoms: Mg14TiCu, Mg14AlSb, NaSrMg14, LiMg14Zn

### Mg14WBi
Space group Amm2 (No. 38), 32 atoms in the conventional cell
Cell: a = 10.238 Å, b = 6.268 Å, c = 10.852 Å
Mg ×2; neighbours 12 Mg at 3.13–3.19 Å
Mg ×2; neighbours 12 Mg at 3.10–3.23 Å
Mg ×4; neighbours 2 Bi at 3.05–3.21 Å, 8 Mg at 3.07–3.20 Å, 2 W at 3.08–3.18 Å
Mg ×4; neighbours 12 Mg at 3.07–3.24 Å
Mg ×8; neighbours 1 W at 3.02 Å, 10 Mg at 3.02–3.24 Å, 1 Bi at 3.12 Å
Mg ×4; neighbours 11 Mg at 3.03–3.24 Å, 1 W at 3.04 Å
Mg ×4; neighbours 11 Mg at 3.07–3.20 Å, 1 Bi at 3.17 Å
Bi ×2; neighbours 10 Mg at 3.05–3.21 Å, 2 W at 3.14 Å
W ×2; neighbours 10 Mg at 3.02–3.18 Å, 2 Bi at 3.14 Å
Volume 348.2 Å³ per formula unit, formation energy 57 kcal/mol

### Mg6WBi
Space group Amm2 (No. 38), 16 atoms in the conventional cell
Cell: a = 5.113 Å, b = 6.066 Å, c = 10.773 Å
Mg ×4; neighbours 8 Mg at 2.99–3.13 Å, 2 Bi at 3.07–3.12 Å, 2 W at 3.07–3.11 Å
Mg ×4; neighbours 8 Mg at 2.84–3.25 Å, 2 W at 3.05 Å, 2 Bi at 3.16 Å
Mg ×2; neighbours 10 Mg at 2.93–3.25 Å, 2 W at 3.08 Å
Mg ×2; neighbours 10 Mg at 2.99–3.19 Å, 2 Bi at 3.14 Å
Bi ×2; neighbours 2 W at 3.03 Å, 10 Mg at 3.07–3.16 Å
W ×2; neighbours 2 Bi at 3.03 Å, 10 Mg at 3.05–3.11 Å
Volume 167.1 Å³ per formula unit, formation energy 57 kcal/mol